## Relaxed crystal structures (calculated, ±0.05 eV/atom)

NbHO3
Space group P1 (No. 1), 20 atoms in the conventional cell
Cell: a = 6.571 Å, b = 6.575 Å, c = 6.612 Å, α = 109.38 °, β = 109.29 °, γ = 109.13 °
Nb ×1 at 0.5343 0.5274 0.5495; neighbours 6 O at 1.81–2.18 Å
Nb ×1 at 0.5034 0.0304 0.0280; neighbours 6 O at 1.78–2.20 Å
Nb ×1 at 0.0395 0.5163 0.0325; neighbours 6 O at 1.78–2.17 Å
Nb ×1 at 0.9802 0.0206 0.5120; neighbours 6 O at 1.84–2.20 Å
H ×1 at 0.0638 0.7203 0.6588; neighbours 1 O at 0.98 Å
H ×1 at 0.6795 0.0526 0.7356; neighbours 1 O at 0.98 Å
H ×1 at 0.2973 0.0488 0.3515; neighbours 1 O at 0.98 Å
H ×1 at 0.7378 0.6793 0.0524; neighbours 1 O at 0.98 Å
O ×1 at 0.1009 0.3021 0.7994; neighbours 2 Nb at 1.84–1.97 Å
O ×1 at 0.7102 0.8188 0.5229; neighbours 2 Nb at 1.88–1.99 Å
O ×1 at 0.5105 0.6995 0.8106; neighbours 2 Nb at 1.81–2.20 Å
O ×1 at 0.2049 0.4998 0.2949; neighbours 2 Nb at 1.78–2.16 Å
O ×1 at 0.2914 0.8172 0.1017; neighbours 2 Nb at 1.90–1.94 Å
O ×1 at 0.7980 0.0897 0.2866; neighbours 2 Nb at 1.87–1.92 Å
O ×1 at 0.1812 0.8805 0.6920; neighbours 1 H at 0.98 Å, 2 Nb at 2.11 Å
O ×1 at 0.7015 0.1818 0.8818; neighbours 1 H at 0.98 Å, 2 Nb at 2.06–2.16 Å
O ×1 at 0.8111 0.5162 0.7087; neighbours 2 Nb at 1.82–2.17 Å
O ×1 at 0.4999 0.3005 0.2011; neighbours 2 Nb at 1.78–2.18 Å
O ×1 at 0.2914 0.1764 0.4749; neighbours 1 H at 0.98 Å, 2 Nb at 2.10 Å
O ×1 at 0.8793 0.6939 0.1812; neighbours 1 H at 0.98 Å, 2 Nb at 2.04–2.20 Å
Volume 55.4 Å³ per formula unit, formation energy -2.292 eV/atom

Cs2As3
Space group Fmmm (No. 69), 40 atoms in the conventional cell
Cell: a = 9.524 Å, b = 10.326 Å, c = 15.507 Å
Cs ×8 at 0.2500 0.2500 0.7500; neighbours 8 As at 3.74–3.81 Å, 8 Cs at 4.55–5.16 Å
Cs ×8 at 0.0000 0.2284 0.5000; neighbours 10 As at 3.68–3.78 Å, 8 Cs at 4.55–5.61 Å
As ×16 at 0.7836 0.0000 0.9234; neighbours 2 As at 2.38 Å, 6 Cs at 3.68–3.78 Å
As ×8 at 0.0000 0.0000 0.8455; neighbours 2 As at 2.39 Å, 6 Cs at 3.69–3.81 Å
Volume 190.6 Å³ per formula unit, formation energy -0.524 eV/atom